## Crystal structures (computed, from a machine-learned potential, ±5 kJ/mol per atom)

K2IrH2Cl5O
Space group Pnma (No. 62), 44 atoms in the conventional cell
Cell: a = 13.410 Å, b = 9.111 Å, c = 7.358 Å
K ×8 at 0.8471 0.4977 0.3715; neighbours 9 Cl at 3.18–3.65 Å
H ×8 at 0.5375 0.6639 0.4752; neighbours 1 O at 0.98 Å
Ir ×4 at 0.6051 0.2500 0.3003; neighbours 1 O at 2.07 Å, 5 Cl at 2.32–2.36 Å
Cl ×4 at 0.3002 0.7500 0.4296; neighbours 1 Ir at 2.36 Å, 4 K at 3.25–3.34 Å
Cl ×8 at 0.1028 0.5076 0.2017; neighbours 1 Ir at 2.35 Å, 3 K at 3.21–3.65 Å
Cl ×4 at 0.5078 0.2500 0.0342; neighbours 1 Ir at 2.35 Å, 4 K at 3.20–3.24 Å
Cl ×4 at 0.2488 0.2500 0.3757; neighbours 1 Ir at 2.32 Å, 4 K at 3.18–3.22 Å
O ×4 at 0.4739 0.2500 0.4485; neighbours 2 H at 0.98 Å, 1 Ir at 2.07 Å
Volume 224.7 Å³ per formula unit, formation energy -1482 kJ/mol

KMnH4Cl3O2
Space group P-1 (No. 2), 22 atoms in the conventional cell
Cell: a = 6.366 Å, b = 6.838 Å, c = 9.222 Å, α = 69.29 °, β = 89.00 °, γ = 67.57 °
K ×2 at 0.0822 0.6418 0.1946; neighbours 2 O at 2.99–3.17 Å, 7 Cl at 3.08–3.70 Å
Mn ×2 at 0.3806 0.9677 0.3248; neighbours 2 O at 2.17–2.19 Å, 4 Cl at 2.48–2.57 Å
H ×2 at 0.8943 0.2357 0.5083; neighbours 1 O at 0.97 Å
H ×2 at 0.6539 0.4075 0.4200; neighbours 1 O at 0.97 Å
H ×2 at 0.4536 0.2549 0.0574; neighbours 1 O at 0.98 Å
H ×2 at 0.6239 0.2284 0.1864; neighbours 1 O at 0.97 Å
Cl ×2 at 0.2430 0.2062 0.4966; neighbours 2 Mn at 2.54–2.57 Å, 2 K at 3.10–3.70 Å
Cl ×2 at 0.5613 0.7005 0.1876; neighbours 1 Mn at 2.50 Å, 2 K at 3.18–3.22 Å
Cl ×2 at 0.9982 0.1554 0.1658; neighbours 1 Mn at 2.48 Å, 3 K at 3.08–3.66 Å
O ×2 at 0.7322 0.2857 0.5197; neighbours 2 H at 0.97 Å, 1 Mn at 2.17 Å, 1 K at 3.17 Å
O ×2 at 0.4686 0.2415 0.1660; neighbours 2 H at 0.97 Å, 1 Mn at 2.19 Å, 1 K at 2.99 Å
Volume 171.9 Å³ per formula unit, formation energy -1604 kJ/mol